# Relaxed crystal structures (calculated, ±6 kJ/mol per atom)

### Cs2TlZrOF5
Space group I4mm (No. 107), 20 atoms in the conventional cell
Cell: a = 6.683 Å, c = 9.350 Å
Cs ×4 at 0.0000 0.5000 0.2466; neighbours 10 F at 3.28–3.40 Å, 2 O at 3.36 Å
Zr ×2 at 0.5000 0.5000 0.4814; neighbours 1 O at 1.89 Å, 5 F at 2.05–2.13 Å
Tl ×2 at 0.0000 0.0000 0.5157; neighbours 1 O at 2.47 Å, 5 F at 2.69–2.87 Å
O ×2 at 0.5000 0.5000 0.2795; neighbours 1 Zr at 1.89 Å, 1 Tl at 2.47 Å, 4 Cs at 3.36 Å
F ×8 at 0.7158 0.7158 0.5052; neighbours 1 Zr at 2.05 Å, 1 Tl at 2.69 Å, 4 Cs at 3.28–3.40 Å
F ×2 at 0.5000 0.5000 0.7092; neighbours 1 Zr at 2.13 Å, 1 Tl at 2.87 Å, 4 Cs at 3.36 Å
Volume 208.8 Å³ per formula unit, formation energy -2995 kJ/mol

### LiVSb
Space group F-43m (No. 216), 12 atoms in the conventional cell
Cell: a = 6.344 Å
Li ×4 at 0.0000 0.0000 0.5000; neighbours 4 V at 2.75 Å, 6 Sb at 3.17 Å
V ×4 at 0.2500 0.2500 0.7500; neighbours 4 Sb at 2.75 Å, 4 Li at 2.75 Å
Sb ×4 at 0.0000 0.5000 0.5000; neighbours 4 V at 2.75 Å, 6 Li at 3.17 Å
Volume 63.8 Å³ per formula unit, formation energy 29 kJ/mol

### CdSeO4
Space group Cmcm (No. 63), 24 atoms in the conventional cell
Cell: a = 5.595 Å, b = 8.333 Å, c = 7.176 Å
Cd ×4 at 0.5000 0.5000 0.0000; neighbours 6 O at 2.23–2.31 Å
Se ×4 at 0.0000 0.3642 0.2500; neighbours 4 O at 1.62–1.65 Å
O ×8 at 0.7596 0.4799 0.2500; neighbours 1 Se at 1.65 Å, 2 Cd at 2.31 Å
O ×8 at 0.0000 0.2636 0.0568; neighbours 1 Se at 1.62 Å, 1 Cd at 2.23 Å
Volume 83.6 Å³ per formula unit, formation energy -638 kJ/mol

### CeCo2Ga8
Space group Pbam (No. 55), 44 atoms in the conventional cell
Cell: a = 12.332 Å, b = 14.301 Å, c = 3.994 Å
Ce ×4 at 0.3416 0.1800 0.0000; neighbours 15 Ga at 3.07–3.94 Å, 5 Co at 3.95–4.03 Å, 2 Ce at 3.99 Å
Ga ×2 at 0.0000 0.5000 0.0000; neighbours 2 Co at 2.34 Å, 8 Ga at 2.76–2.91 Å, 2 Ce at 3.23 Å
Ga ×2 at 0.0000 0.0000 0.5000; neighbours 4 Co at 2.45 Å, 8 Ga at 2.66–2.88 Å
Ga ×4 at 0.2383 0.3244 0.5000; neighbours 2 Co at 2.52 Å, 8 Ga at 2.61–3.04 Å, 2 Ce at 3.14 Å
Ga ×4 at 0.4496 0.3190 0.5000; neighbours 2 Co at 2.57 Å, 6 Ga at 2.61–2.86 Å, 2 Ce at 3.12 Å
Ga ×4 at 0.1627 0.1220 0.5000; neighbours 2 Co at 2.58 Å, 6 Ga at 2.60–3.04 Å, 2 Ce at 3.09 Å
Ga ×4 at 0.3400 0.4559 0.0000; neighbours 3 Co at 2.42–2.52 Å, 6 Ga at 2.88–3.02 Å, 2 Ce at 3.91–3.94 Å
Ga ×4 at 0.0973 0.2471 0.0000; neighbours 2 Co at 2.31–2.34 Å, 8 Ga at 2.80–2.87 Å, 2 Ce at 3.16–3.32 Å
Ga ×4 at 0.3287 0.0094 0.5000; neighbours 2 Co at 2.52 Å, 8 Ga at 2.60–2.98 Å, 2 Ce at 3.16 Å
Ga ×4 at 0.0223 0.3680 0.5000; neighbours 2 Co at 2.62 Å, 8 Ga at 2.73–2.96 Å, 2 Ce at 3.07 Å
Co ×4 at 0.1535 0.4036 0.0000; neighbours 9 Ga at 2.34–2.62 Å, 3 Ce at 3.95–4.03 Å
Co ×4 at 0.0345 0.0952 0.0000; neighbours 9 Ga at 2.31–2.58 Å, 1 Co at 2.85 Å, 2 Ce at 3.98–4.00 Å
Volume 176.1 Å³ per formula unit, formation energy -484 kJ/mol

### SmTh
Space group R-3m (No. 166), 6 atoms in the conventional cell
Cell: a = 3.559 Å, c = 17.429 Å
Sm ×3 at 0.0000 0.0000 0.0000; neighbours 12 Th at 3.56–5.03 Å, 6 Sm at 3.56 Å
Th ×3 at 0.6667 0.3333 0.8333; neighbours 12 Sm at 3.56–5.03 Å, 6 Th at 3.56 Å
Volume 63.7 Å³ per formula unit, formation energy -1 kJ/mol

### ZnBiTaO5
Space group Pbca (No. 61), 64 atoms in the conventional cell
Cell: a = 5.319 Å, b = 15.587 Å, c = 9.846 Å
Ta ×8 at 0.5294 0.0642 0.3750; neighbours 6 O at 1.89–2.17 Å
Zn ×8 at 0.0035 0.9181 0.3758; neighbours 4 O at 1.98–2.03 Å
Bi ×8 at 0.5021 0.7478 0.8633; neighbours 5 O at 2.11–2.54 Å
O ×8 at 0.3935 0.1715 0.3062; neighbours 1 Ta at 1.94 Å, 2 Bi at 2.16–2.52 Å
O ×8 at 0.6730 0.5487 0.9634; neighbours 2 Ta at 1.94–2.11 Å, 1 Zn at 2.03 Å
O ×8 at 0.8135 0.6752 0.7865; neighbours 1 Zn at 1.98 Å, 2 Bi at 2.11–2.14 Å
O ×8 at 0.1904 0.0120 0.2843; neighbours 2 Ta at 1.96–2.17 Å, 1 Zn at 1.99 Å
O ×8 at 0.7879 0.3776 0.9701; neighbours 1 Ta at 1.89 Å, 1 Zn at 1.98 Å, 1 Bi at 2.54 Å
Volume 102.0 Å³ per formula unit, formation energy -1677 kJ/mol